Relaxed crystal structure (computed, from a machine-learned potential, ±0.05 eV/atom)

NaMg6Sb
Space group Amm2 (No. 38), 16 atoms in the conventional cell
Cell: a = 5.143 Å, b = 6.511 Å, c = 11.148 Å
Na ×2 at 0.0000 0.5000 0.3307; neighbours 2 Sb at 3.17 Å, 10 Mg at 3.21–3.26 Å
Mg ×4 at 0.0000 0.2448 0.0805; neighbours 8 Mg at 3.14–3.32 Å, 2 Sb at 3.20 Å, 2 Na at 3.21–3.25 Å
Mg ×2 at 0.0000 0.5000 0.8378; neighbours 10 Mg at 3.15–3.28 Å, 2 Na at 3.26 Å
Mg ×4 at 0.5000 0.2558 0.9186; neighbours 8 Mg at 3.14–3.33 Å, 2 Sb at 3.17–3.29 Å, 2 Na at 3.22 Å
Mg ×2 at 0.5000 0.5000 0.6691; neighbours 10 Mg at 3.18–3.25 Å, 2 Sb at 3.26 Å
Sb ×2 at 0.5000 0.5000 0.1645; neighbours 10 Mg at 3.17–3.29 Å, 2 Na at 3.17 Å
Volume 186.6 Å³ per formula unit, formation energy -0.061 eV/atom